# Relaxed crystal structure (calculated, ±0.007 eV/atom)

### F2
Space group C2/c (No. 15), 8 atoms in the conventional cell
Cell: a = 5.265 Å, b = 3.341 Å, c = 7.042 Å, β = 94.89 °
F ×8 at 0.7581 0.1688 0.5925
Volume 30.9 Å³ per formula unit, formation energy -0.042 eV/atom